Relaxed crystal structures (calculated, ±0.7 kcal/mol per atom)

Cr12Fe7O48
Space group P1 (No. 1), 67 atoms in the conventional cell
Cell: a = 4.918 Å, b = 10.249 Å, c = 17.147 Å, α = 89.48 °, β = 89.84 °, γ = 89.21 °
Cr: neighbours 4 O at 1.57–1.81 Å
Fe: neighbours 6 O at 1.76–2.45 Å
O: neighbours 1 Cr at 1.57–1.81 Å, 0 to 2 Fe at 1.76–2.45 Å
Volume 864.1 Å³ per formula unit, formation energy −2278 kcal/mol

---

Li4ZnP2S8
Space group P1 (No. 1), 45 atoms in the conventional cell
Cell: a = 6.023 Å, b = 7.889 Å, c = 18.837 Å, α = 90.38 °, β = 90.08 °, γ = 90.14 °
Li ×1 at 0.9936 0.7610 0.1067; neighbours 4 S at 2.36–2.44 Å
Li ×1 at 0.0002 0.7588 0.7641; neighbours 4 S at 2.38–2.44 Å
Li ×1 at 0.4886 0.7518 0.5658; neighbours 4 S at 2.34–2.44 Å
Li ×1 at 0.4985 0.7467 0.8927; neighbours 4 S at 2.37–2.40 Å
Li ×1 at 0.9994 0.2527 0.1117; neighbours 4 S at 2.36–2.42 Å
Li ×1 at 0.9974 0.2501 0.4282; neighbours 4 S at 2.37–2.45 Å
Li ×1 at 0.4960 0.2593 0.2417; neighbours 4 S at 2.37–2.50 Å
Li ×1 at 0.4982 0.2355 0.5570; neighbours 4 S at 2.36–2.40 Å
Li ×1 at 0.4928 0.2591 0.8943; neighbours 4 S at 2.36–2.44 Å
Li ×1 at 0.4882 0.0113 0.0558; neighbours 4 S at 2.41–2.60 Å
Li ×1 at 0.9901 0.4909 0.6112; neighbours 4 S at 2.47–2.60 Å
Li ×1 at 0.9890 0.5079 0.9466; neighbours 4 S at 2.38–2.61 Å
Zn ×1 at 0.0021 0.7599 0.4339; neighbours 4 S at 2.31–2.42 Å
Zn ×1 at 0.5024 0.7431 0.2379; neighbours 4 S at 2.29–2.45 Å
Zn ×1 at 0.0014 0.2265 0.7641; neighbours 4 S at 2.31–2.42 Å
P ×1 at 0.9901 0.9892 0.2741; neighbours 4 S at 2.01–2.06 Å
P ×1 at 0.0089 0.0036 0.6052; neighbours 4 S at 1.99–2.08 Å
P ×1 at 0.0062 0.0003 0.9387; neighbours 4 S at 2.03–2.08 Å
P ×1 at 0.5052 0.5022 0.0631; neighbours 4 S at 2.03–2.07 Å
P ×1 at 0.4904 0.5141 0.3954; neighbours 4 S at 2.00–2.06 Å
P ×1 at 0.4885 0.4875 0.7255; neighbours 4 S at 2.00–2.10 Å
S ×1 at 0.8894 0.7650 0.2285; neighbours 1 P at 2.05 Å, 1 Zn at 2.34 Å, 1 Li at 2.38 Å
S ×1 at 0.8905 0.7827 0.5568; neighbours 1 P at 2.08 Å, 1 Zn at 2.42 Å, 2 Li at 2.44–2.60 Å
S ×1 at 0.8938 0.7885 0.8884; neighbours 1 P at 2.03 Å, 3 Li at 2.40–2.54 Å
S ×1 at 0.3942 0.7209 0.1127; neighbours 1 P at 2.07 Å, 2 Li at 2.44–2.60 Å, 1 Zn at 2.45 Å
S ×1 at 0.3904 0.7372 0.4417; neighbours 1 P at 2.05 Å, 1 Zn at 2.35 Å, 1 Li at 2.41 Å
S ×1 at 0.3903 0.7026 0.7724; neighbours 1 P at 2.00 Å, 2 Li at 2.38–2.40 Å
S ×1 at 0.8839 0.2051 0.2298; neighbours 1 P at 2.01 Å, 2 Li at 2.36–2.39 Å
S ×1 at 0.8959 0.2117 0.5532; neighbours 1 P at 2.04 Å, 3 Li at 2.40–2.52 Å
S ×1 at 0.8938 0.2161 0.8874; neighbours 1 P at 2.08 Å, 1 Zn at 2.42 Å, 2 Li at 2.44–2.61 Å
S ×1 at 0.3947 0.2928 0.1140; neighbours 1 P at 2.03 Å, 3 Li at 2.40–2.54 Å
S ×1 at 0.3881 0.2950 0.4376; neighbours 1 P at 2.00 Å, 2 Li at 2.38 Å
S ×1 at 0.3896 0.2648 0.7713; neighbours 1 P at 2.05 Å, 1 Zn at 2.36 Å, 1 Li at 2.40 Å
S ×1 at 0.3314 0.9947 0.2698; neighbours 1 P at 2.06 Å, 1 Zn at 2.32 Å, 1 Li at 2.37 Å
S ×1 at 0.3385 0.0001 0.6147; neighbours 1 P at 1.99 Å, 2 Li at 2.34–2.36 Å
S ×1 at 0.3438 0.0023 0.9366; neighbours 1 P at 2.03 Å, 3 Li at 2.36–2.41 Å
S ×1 at 0.8432 0.5034 0.0640; neighbours 1 P at 2.04 Å, 3 Li at 2.36–2.38 Å
S ×1 at 0.8317 0.5119 0.3949; neighbours 1 P at 2.06 Å, 1 Zn at 2.32 Å, 1 Li at 2.38 Å
S ×1 at 0.8364 0.4872 0.7332; neighbours 1 P at 2.10 Å, 1 Zn at 2.36 Å, 2 Li at 2.42–2.48 Å
S ×1 at 0.8936 0.0099 0.0403; neighbours 1 P at 2.03 Å, 3 Li at 2.41–2.46 Å
S ×1 at 0.8665 0.9947 0.3753; neighbours 1 P at 2.05 Å, 1 Zn at 2.31 Å, 1 Li at 2.37 Å
S ×1 at 0.8538 0.9976 0.7031; neighbours 1 P at 2.07 Å, 1 Zn at 2.31 Å, 1 Li at 2.38 Å
S ×1 at 0.3590 0.5108 0.2945; neighbours 1 P at 2.06 Å, 1 Zn at 2.29 Å, 1 Li at 2.37 Å
S ×1 at 0.3980 0.4875 0.6217; neighbours 1 P at 2.03 Å, 3 Li at 2.40–2.47 Å
S ×1 at 0.3918 0.5060 0.9609; neighbours 1 P at 2.04 Å, 3 Li at 2.39–2.44 Å
Volume 298.4 Å³ per formula unit, formation energy −331 kcal/mol